# Polymorphs of Cu6La6O17 (computed, machine-learned potential, ±4 kcal/mol)

a) C2/m, 406.5 Å³ per formula unit, relative energy 0.0 kcal/mol; a = 6.682 Å, b = 11.681 Å, c = 10.492 Å, β = 96.9 °
   La: 7 to 8 O at 2.37–2.77 Å
   Cu: 4 O at 1.82–1.97 Å
   O: 1 to 3 Cu at 1.82–1.97 Å, 2 to 3 La at 2.37–2.77 Å
b) P312, 402.2 Å³ per formula unit, relative energy 12.3 kcal/mol; a = 6.667 Å, c = 10.450 Å
   La: 7 to 8 O at 2.16–3.06 Å
   Cu: 4 O at 1.84–1.98 Å
   O: 0 to 3 Cu at 1.84–1.98 Å, 2 to 3 La at 2.16–3.06 Å

* * *

# Polymorphs of Cu6PbO8 (±7 meV/atom)

A) Fm-3m, 195.7 Å³ per formula unit, relative energy 0 meV/atom; a = 9.216 Å
   Cu: 4 O at 1.92 Å
   Pb: 8 O at 2.26 Å
   O: 3 Cu at 1.92 Å, 1 Pb at 2.26 Å
B) C2/m, 164.2 Å³ per formula unit, relative energy 106 meV/atom; a = 11.149 Å, b = 5.801 Å, c = 5.480 Å, β = 112.1 °
   Cu: 4 to 6 O at 1.92–2.37 Å
   Pb: 6 O at 2.13–2.18 Å
   O: 3 to 5 Cu at 1.92–2.37 Å, 0 to 1 Pb at 2.13–2.18 Å
C) P-1, 167.0 Å³ per formula unit, relative energy 77 meV/atom; a = 5.911 Å, b = 5.973 Å, c = 6.023 Å, α = 100.3 °, β = 114.0 °, γ = 111.3 °
   Cu: 4 O at 1.93–2.01 Å
   Pb: 6 O at 2.08–2.21 Å
   O: 2 to 4 Cu at 1.93–2.01 Å, 0 to 1 Pb at 2.08–2.21 Å